Relaxed crystal structures (computed, machine-learned potential, ±1.2 kcal/mol per atom)

### CeLuO3
Space group Pnma (No. 62), 20 atoms in the conventional cell
Cell: a = 5.982 Å, b = 8.293 Å, c = 5.754 Å
Ce ×4 at 0.4461 0.2500 0.0159
Lu ×4 at 0.0000 0.0000 0.0000
O ×8 at 0.1949 0.0667 0.3077
O ×4 at 0.5569 0.2500 0.6260
Volume 71.4 Å³ per formula unit, formation energy -445 kcal/mol

---

### La2ZnAl
Space group P4/mmm (No. 123), 4 atoms in the conventional cell
Cell: a = 3.738 Å, c = 7.635 Å
La ×2 at 0.5000 0.5000 0.7477
Al ×1 at 0.0000 0.0000 0.0000
Zn ×1 at 0.0000 0.0000 0.5000
Volume 106.7 Å³ per formula unit, formation energy -33 kcal/mol
Same arrangement of atoms: Er2CuGa, Pr2ZnAl

---

### PrH6C3O9
Space group P2_1/c (No. 14), 76 atoms in the conventional cell
Cell: a = 9.791 Å, b = 8.155 Å, c = 10.109 Å, β = 98.73 °
Pr ×4 at 0.6844 0.1025 0.9386
H ×4 at 0.1124 0.0649 0.7210
H ×4 at 0.1256 0.0096 0.5774
H ×4 at 0.2333 0.2292 0.5953
H ×4 at 0.9022 0.1438 0.5962
H ×4 at 0.2478 0.9163 0.3988
H ×4 at 0.3642 0.2333 0.5194
C ×4 at 0.0066 0.0195 0.9264
C ×4 at 0.4766 0.4127 0.8322
C ×4 at 0.4172 0.9051 0.7658
O ×4 at 0.0993 0.1029 0.6282
O ×4 at 0.8100 0.1386 0.5439
O ×4 at 0.3113 0.2959 0.5762
O ×4 at 0.3742 0.5031 0.8010
O ×4 at 0.1226 0.9954 0.8920
O ×4 at 0.9013 0.0721 0.8534
O ×4 at 0.4439 0.9870 0.8731
O ×4 at 0.3143 0.8170 0.7358
O ×4 at 0.5033 0.3241 0.9344
Volume 199.5 Å³ per formula unit, formation energy -693 kcal/mol

---

### LiBiP2O7
Space group C2 (No. 5), 22 atoms in the conventional cell
Cell: a = 6.608 Å, b = 8.739 Å, c = 4.587 Å, β = 98.70 °
Li ×2 at 0.0000 0.7124 0.5000
Bi ×2 at 0.0000 0.0988 0.5000
P ×4 at 0.7777 0.3968 0.0803
O ×4 at 0.6401 0.4074 0.7831
O ×4 at 0.2303 0.7587 0.2556
O ×4 at 0.7858 0.5451 0.2551
O ×2 at 0.0000 0.3573 0.0000
Volume 130.9 Å³ per formula unit, formation energy -574 kcal/mol

---

### CeO2
Space group P4_2/mnm (No. 136), 6 atoms in the conventional cell
Cell: a = 5.079 Å, c = 3.588 Å
Ce ×2 at 0.0000 0.0000 0.5000
O ×4 at 0.3117 0.6883 0.5000
Volume 46.3 Å³ per formula unit, formation energy -250 kcal/mol
Same arrangement of atoms: RuO2, CrO2, ZnF2, YbF2

---

### LiYGeO4
Space group Pnma (No. 62), 28 atoms in the conventional cell
Cell: a = 11.084 Å, b = 6.311 Å, c = 5.033 Å
Li ×4 at 0.5000 0.0000 0.0000
Y ×4 at 0.2736 0.2500 0.5142
Ge ×4 at 0.0835 0.2500 0.0738
O ×8 at 0.1627 0.0378 0.2274
O ×4 at 0.4424 0.2500 0.2773
O ×4 at 0.0925 0.2500 0.7323
Volume 88.0 Å³ per formula unit, formation energy -461 kcal/mol

---

### MgSi
Space group P2_1 (No. 4), 24 atoms in the conventional cell
Cell: a = 5.938 Å, b = 6.025 Å, c = 12.917 Å, β = 95.40 °
Mg ×2 at 0.7032 0.3672 0.2575
Mg ×2 at 0.5427 0.2576 0.6009
Mg ×2 at 0.3787 0.6140 0.9426
Mg ×2 at 0.9077 0.8656 0.2690
Mg ×2 at 0.7724 0.7622 0.6134
Mg ×2 at 0.0909 0.1254 0.9408
Si ×2 at 0.2009 0.5504 0.2239
Si ×2 at 0.1725 0.5550 0.5473
Si ×2 at 0.9482 0.7030 0.8584
Si ×2 at 0.3939 0.0421 0.2229
Si ×2 at 0.1873 0.9569 0.5441
Si ×2 at 0.4912 0.2034 0.8593
Volume 38.3 Å³ per formula unit, formation energy 2 kcal/mol

---

### KMnH2OF4
Space group C2/c (No. 15), 72 atoms in the conventional cell
Cell: a = 13.673 Å, b = 6.143 Å, c = 10.299 Å, β = 104.05 °
K ×8 at 0.5788 0.7605 0.4449
Mn ×4 at 0.7500 0.2500 0.5000
Mn ×4 at 0.5000 0.2517 0.2500
H ×8 at 0.8209 0.0942 0.3005
H ×8 at 0.7044 0.1015 0.2491
O ×8 at 0.7615 0.1796 0.3041
F ×8 at 0.6022 0.2401 0.4391
F ×8 at 0.7471 0.5359 0.4619
F ×8 at 0.5677 0.4679 0.1818
F ×8 at 0.5723 0.0381 0.1882
Volume 104.9 Å³ per formula unit, formation energy -484 kcal/mol